# Crystal structure (computed, ±0.03 eV/atom)

### MgVSi4O10
Space group Ccce (No. 68), 128 atoms in the conventional cell, origin choice 2
Cell: a = 10.045 Å, b = 10.340 Å, c = 14.470 Å
Mg ×8 at 0.5000 0.2500 0.5121
V ×8 at 0.2500 0.0000 0.5529
Si ×16 at 0.7002 0.7883 0.6442
Si ×16 at 0.5442 0.0493 0.6455
O ×16 at 0.6522 0.6833 0.5704
O ×16 at 0.4280 0.0856 0.5758
O ×16 at 0.6419 0.6754 0.3621
O ×16 at 0.6266 0.9224 0.6149
O ×8 at 0.6673 0.2500 0.2500
O ×8 at 0.5000 0.9730 0.2500
Volume 187.9 Å³ per formula unit, formation energy -2.980 eV/atom